Relaxed crystal structures (calculated, ±1.2 kcal/mol per atom)

Dy3Os
Space group Pnma (No. 62), 16 atoms in the conventional cell
Cell: a = 7.355 Å, b = 9.029 Å, c = 6.193 Å
Dy ×8; neighbours 3 Os at 2.84–3.12 Å, 11 Dy at 3.40–3.86 Å
Dy ×4; neighbours 3 Os at 2.75–3.77 Å, 12 Dy at 3.48–3.99 Å
Os ×4; neighbours 9 Dy at 2.75–3.77 Å
Volume 102.8 Å³ per formula unit, formation energy -20 kcal/mol

LiFe2P2O8
Space group Pc (No. 7), 26 atoms in the conventional cell
Cell: a = 5.032 Å, b = 6.435 Å, c = 10.648 Å, β = 90.26 °
Li ×2; neighbours 4 O at 1.88–2.21 Å
Fe ×2; neighbours 4 O at 1.92–2.02 Å
Fe ×2; neighbours 4 O at 1.84–1.91 Å
P ×2; neighbours 4 O at 1.51–1.57 Å
P ×2; neighbours 4 O at 1.50–1.57 Å
O ×2; neighbours 1 P at 1.55 Å, 1 Fe at 1.86 Å
O ×2; neighbours 1 P at 1.51 Å, 1 Fe at 1.99 Å
O ×2; neighbours 1 P at 1.53 Å, 1 Li at 1.88 Å, 1 Fe at 2.02 Å
O ×2; neighbours 1 P at 1.50 Å, 1 Fe at 1.92 Å
O ×2; neighbours 1 P at 1.57 Å, 1 Fe at 1.91 Å, 1 Li at 1.99 Å
O ×2; neighbours 1 P at 1.54 Å, 1 Fe at 1.84 Å
O ×2; neighbours 1 P at 1.57 Å, 1 Fe at 1.90 Å, 1 Li at 2.21 Å
O ×2; neighbours 1 P at 1.54 Å, 1 Fe at 1.97 Å, 1 Li at 2.07 Å
Volume 172.4 Å³ per formula unit, formation energy -661 kcal/mol

Pb4V6H2Se3O26
Space group P2_1 (No. 4), 82 atoms in the conventional cell
Cell: a = 7.107 Å, b = 21.132 Å, c = 7.153 Å, β = 94.57 °
V ×2; neighbours 5 O at 1.63–1.98 Å
V ×2; neighbours 5 O at 1.62–2.08 Å
V ×2; neighbours 5 O at 1.65–1.97 Å
V ×2; neighbours 5 O at 1.64–2.01 Å
V ×2; neighbours 6 O at 1.61–2.57 Å
V ×2; neighbours 6 O at 1.61–2.49 Å
H ×2; neighbours 1 O at 0.97 Å
H ×2; neighbours 1 O at 0.98 Å
Pb ×2; neighbours 7 O at 2.40–2.71 Å
Pb ×2; neighbours 9 O at 2.48–3.03 Å
Pb ×2; neighbours 8 O at 2.46–2.89 Å
Pb ×2; neighbours 8 O at 2.46–2.77 Å
Se ×2; neighbours 3 O at 1.69–1.74 Å
Se ×2; neighbours 3 O at 1.69–1.74 Å
Se ×2; neighbours 3 O at 1.65–1.73 Å
O ×2; neighbours 1 Se at 1.74 Å, 1 V at 1.96 Å, 1 Pb at 2.73 Å
O ×2; neighbours 1 Se at 1.69 Å, 3 Pb at 2.73–2.89 Å
O ×2; neighbours 1 Se at 1.70 Å, 2 Pb at 2.46 Å
O ×2; neighbours 1 Se at 1.74 Å, 1 V at 1.92 Å, 1 Pb at 2.69 Å
O ×2; neighbours 1 Se at 1.69 Å, 3 Pb at 2.71–2.81 Å
O ×2; neighbours 1 Se at 1.70 Å, 2 Pb at 2.48 Å
O ×2; neighbours 1 Se at 1.72 Å, 2 V at 1.97–2.57 Å
O ×2; neighbours 1 Se at 1.65 Å, 1 Pb at 2.40 Å
O ×2; neighbours 1 Se at 1.73 Å, 2 V at 1.92–2.49 Å
O ×2; neighbours 1 V at 1.68 Å, 2 Pb at 2.46–2.68 Å
O ×2; neighbours 3 V at 1.89–1.98 Å
O ×2; neighbours 3 V at 1.85–2.08 Å
O ×2; neighbours 1 V at 1.70 Å, 2 Pb at 2.49–2.63 Å
O ×2; neighbours 1 V at 1.69 Å, 2 Pb at 2.58 Å
O ×2; neighbours 2 V at 1.75–2.01 Å, 1 Pb at 2.50 Å
O ×2; neighbours 1 V at 1.65 Å, 2 Pb at 2.52–3.03 Å
O ×2; neighbours 3 V at 1.90–1.95 Å
O ×2; neighbours 1 V at 1.65 Å, 2 Pb at 2.55–2.63 Å
O ×2; neighbours 2 V at 1.75–1.94 Å, 1 Pb at 2.53 Å
O ×2; neighbours 1 V at 1.64 Å, 2 Pb at 2.67–2.69 Å
O ×2; neighbours 3 V at 1.86–2.04 Å
O ×2; neighbours 1 V at 1.61 Å, 1 Pb at 2.77 Å
O ×2; neighbours 1 V at 1.61 Å, 1 Pb at 2.89 Å
O ×2; neighbours 1 V at 1.63 Å, 1 Pb at 2.61 Å
O ×2; neighbours 1 V at 1.62 Å, 1 Pb at 2.56 Å
O ×2; neighbours 2 H at 0.97 Å, 1 Pb at 2.72 Å
Volume 535.5 Å³ per formula unit, formation energy -1670 kcal/mol

MnIrGa
Space group F-43m (No. 216), 12 atoms in the conventional cell
Cell: a = 5.797 Å
Mn ×4; neighbours 4 Ga at 2.51 Å, 6 Ir at 2.90 Å
Ga ×4; neighbours 4 Ir at 2.51 Å, 4 Mn at 2.51 Å
Ir ×4; neighbours 4 Ga at 2.51 Å, 6 Mn at 2.90 Å
Volume 48.7 Å³ per formula unit, formation energy 0 kcal/mol
Same arrangement of atoms: TaRhGe, VRhGe, NaCaAs, TiVW

V4OF11
Space group P-1 (No. 2), 32 atoms in the conventional cell
Cell: a = 5.089 Å, b = 5.335 Å, c = 16.877 Å, α = 83.31 °, β = 81.58 °, γ = 61.59 °
V ×2; neighbours 1 O at 1.63 Å, 5 F at 1.91–2.03 Å
V ×2; neighbours 6 F at 1.90–1.96 Å
V ×2; neighbours 5 F at 1.91–1.97 Å, 1 O at 1.99 Å
V ×1; neighbours 6 F at 1.90–1.96 Å
V ×1; neighbours 6 F at 1.90–1.96 Å
O ×2; neighbours 2 V at 1.63–1.99 Å
F ×2; neighbours 2 V at 1.91–1.95 Å
F ×2; neighbours 2 V at 1.91–1.95 Å
F ×2; neighbours 2 V at 1.91–1.96 Å
F ×2; neighbours 2 V at 1.91 Å
F ×2; neighbours 2 V at 1.92 Å
F ×2; neighbours 2 V at 1.90–1.97 Å
F ×2; neighbours 2 V at 1.90–1.96 Å
F ×2; neighbours 2 V at 1.90–1.96 Å
F ×2; neighbours 2 V at 1.90–2.03 Å
F ×2; neighbours 2 V at 1.92 Å
F ×2; neighbours 2 V at 1.91–1.96 Å
Volume 199.1 Å³ per formula unit, formation energy -1140 kcal/mol

RbAgUSe3
Space group Cmcm (No. 63), 24 atoms in the conventional cell
Cell: a = 4.211 Å, b = 14.863 Å, c = 10.792 Å
Rb ×4; neighbours 8 Se at 3.40–3.61 Å
U ×4; neighbours 6 Se at 2.86 Å
Ag ×4; neighbours 4 Se at 2.59–2.64 Å
Se ×8; neighbours 1 Ag at 2.59 Å, 2 U at 2.86 Å, 3 Rb at 3.61 Å
Se ×4; neighbours 2 Ag at 2.64 Å, 2 U at 2.87 Å, 2 Rb at 3.40 Å
Volume 168.8 Å³ per formula unit, formation energy -180 kcal/mol

Li2Cr4Si4O13
Space group P-1 (No. 2), 46 atoms in the conventional cell
Cell: a = 7.137 Å, b = 7.781 Å, c = 9.966 Å, α = 68.54 °, β = 85.91 °, γ = 82.74 °
Li ×2; neighbours 5 O at 1.93–2.49 Å
Li ×2; neighbours 5 O at 1.76–2.42 Å
Cr ×2; neighbours 4 O at 2.01–2.07 Å
Cr ×2; neighbours 5 O at 2.00–2.41 Å
Cr ×2; neighbours 5 O at 2.01–2.49 Å
Cr ×2; neighbours 5 O at 2.00–2.35 Å
Si ×2; neighbours 4 O at 1.61–1.68 Å
Si ×2; neighbours 4 O at 1.59–1.64 Å
Si ×2; neighbours 4 O at 1.60–1.65 Å
Si ×2; neighbours 4 O at 1.61–1.63 Å
O ×2; neighbours 1 Si at 1.61 Å, 2 Cr at 2.07 Å
O ×2; neighbours 1 Si at 1.61 Å, 1 Li at 1.93 Å, 1 Cr at 2.08 Å
O ×2; neighbours 1 Si at 1.65 Å, 2 Cr at 2.00–2.06 Å, 1 Li at 2.49 Å
O ×2; neighbours 1 Si at 1.68 Å, 2 Cr at 2.04–2.10 Å, 1 Li at 2.09 Å
O ×2; neighbours 1 Si at 1.60 Å, 2 Cr at 2.01–2.41 Å, 1 Li at 2.05 Å
O ×2; neighbours 1 Si at 1.61 Å, 2 Cr at 2.10 Å
O ×2; neighbours 1 Si at 1.61 Å, 2 Cr at 2.06 Å
O ×2; neighbours 1 Si at 1.60 Å, 2 Cr at 2.03–2.09 Å
O ×2; neighbours 1 Si at 1.63 Å, 1 Li at 1.76 Å, 2 Cr at 2.00–2.49 Å
O ×2; neighbours 1 Si at 1.59 Å, 2 Cr at 2.01–2.35 Å, 1 Li at 2.14 Å
O ×2; neighbours 2 Si at 1.62 Å, 1 Li at 1.96 Å
O ×2; neighbours 2 Si at 1.64 Å, 2 Li at 2.19–2.42 Å
O ×2; neighbours 2 Si at 1.63 Å, 1 Li at 2.11 Å
Volume 255.4 Å³ per formula unit, formation energy -1390 kcal/mol

AgMgBiO5
Space group P2_1/c (No. 14), 64 atoms in the conventional cell
Cell: a = 5.266 Å, b = 14.725 Å, c = 10.272 Å, β = 91.02 °
Mg ×4; neighbours 6 O at 1.96–2.19 Å
Mg ×4; neighbours 6 O at 1.98–2.19 Å
Ag ×4; neighbours 6 O at 1.95–2.75 Å
Ag ×4; neighbours 4 O at 1.91–2.15 Å
Bi ×4; neighbours 6 O at 2.19–2.56 Å
Bi ×4; neighbours 6 O at 2.08–2.15 Å
O ×4; neighbours 1 Ag at 2.07 Å, 2 Bi at 2.15–2.26 Å
O ×4; neighbours 1 O at 1.45 Å, 1 Mg at 2.02 Å, 1 Ag at 2.10 Å
O ×4; neighbours 1 O at 1.47 Å, 1 Mg at 2.06 Å, 1 Ag at 2.15 Å
O ×4; neighbours 2 Bi at 2.09–2.23 Å, 2 Mg at 2.11–2.16 Å
O ×4; neighbours 2 Mg at 2.12–2.19 Å, 2 Bi at 2.14–2.19 Å
O ×4; neighbours 2 Ag at 2.01–2.66 Å, 2 Bi at 2.15–2.27 Å
O ×4; neighbours 2 Ag at 1.95–2.75 Å, 2 Mg at 1.98–2.02 Å
O ×4; neighbours 1 Ag at 2.07 Å, 2 Bi at 2.08–2.56 Å, 1 Mg at 2.19 Å
O ×4; neighbours 1 Ag at 1.91 Å, 2 Mg at 1.96–2.04 Å
O ×4; neighbours 1 Ag at 2.08 Å, 2 Bi at 2.11–2.47 Å, 1 Mg at 2.18 Å
Volume 99.6 Å³ per formula unit, formation energy -187 kcal/mol